Crystal structures (calculated, from a machine-learned potential, ±1.2 kcal/mol per atom)

PrCu5Sn
Space group Pnma (No. 62), 28 atoms in the conventional cell
Cell: a = 8.283 Å, b = 5.029 Å, c = 10.554 Å
Pr ×4; neighbours 15 Cu at 2.90–3.36 Å, 4 Sn at 3.30–3.40 Å, 6 Pr at 4.93–5.07 Å
Cu ×4; neighbours 7 Cu at 2.49–2.61 Å, 2 Sn at 2.81 Å, 3 Pr at 3.25–3.36 Å
Cu ×8; neighbours 7 Cu at 2.49–2.55 Å, 2 Sn at 2.76–2.79 Å, 3 Pr at 3.28 Å
Cu ×4; neighbours 8 Cu at 2.51–3.08 Å, 1 Sn at 2.85 Å, 3 Pr at 2.90–2.93 Å
Cu ×4; neighbours 5 Cu at 2.54–3.08 Å, 3 Sn at 2.65–3.05 Å, 3 Pr at 2.97–3.06 Å
Sn ×4; neighbours 10 Cu at 2.65–3.05 Å, 4 Pr at 3.30–3.40 Å
Volume 109.9 Å³ per formula unit, formation energy -51 kcal/mol

V4O7
Space group P-1 (No. 2), 22 atoms in the conventional cell
Cell: a = 5.784 Å, b = 6.456 Å, c = 7.363 Å, α = 70.84 °, β = 82.57 °, γ = 88.87 °
V ×2; neighbours 5 O at 1.69–2.17 Å, 1 V at 2.82 Å
V ×2; neighbours 5 O at 1.73–2.09 Å, 1 V at 2.82 Å
V ×2; neighbours 5 O at 1.86–2.25 Å, 1 V at 2.87 Å
V ×2; neighbours 6 O at 1.94–2.11 Å
O ×2; neighbours 3 V at 1.87–2.02 Å
O ×2; neighbours 3 V at 1.85–1.96 Å
O ×2; neighbours 2 V at 1.69–1.95 Å
O ×2; neighbours 4 V at 1.88–2.17 Å
O ×2; neighbours 3 V at 1.73–2.11 Å
O ×2; neighbours 4 V at 1.94–2.25 Å
O ×2; neighbours 2 V at 1.79–1.84 Å
Volume 128.7 Å³ per formula unit, formation energy -602 kcal/mol


Crystal structures (±6 kJ/mol per atom)

PbH6C2S2O7
Space group P-1 (No. 2), 36 atoms in the conventional cell
Cell: a = 5.234 Å, b = 8.833 Å, c = 9.549 Å, α = 97.85 °, β = 98.24 °, γ = 99.70 °
H ×2 at 0.4676 0.1140 0.7380
H ×2 at 0.5855 0.0361 0.8932
H ×2 at 0.3264 0.1462 0.8964
H ×2 at 0.8890 0.9861 0.7047
H ×2 at 0.9755 0.8465 0.8155
H ×2 at 0.1392 0.8782 0.6680
Pb ×2 at 0.2133 0.4787 0.7176
C ×2 at 0.5051 0.1315 0.8546
C ×2 at 0.9547 0.8762 0.7081
S ×2 at 0.7372 0.3049 0.9159
S ×2 at 0.7161 0.7293 0.5964
O ×2 at 0.8096 0.2028 0.5807
O ×2 at 0.6286 0.4301 0.8591
O ×2 at 0.8151 0.5829 0.5938
O ×2 at 0.4778 0.7233 0.6607
O ×2 at 0.2234 0.6755 0.9275
O ×2 at 0.9773 0.2813 0.8610
O ×2 at 0.6827 0.7714 0.4532
Volume 212.4 Å³ per formula unit, formation energy −1202 kJ/mol

NpPa3
Space group I4/mmm (No. 139), 8 atoms in the conventional cell
Cell: a = 4.646 Å, c = 9.234 Å
Np ×2 at 0.5000 0.5000 0.5000
Pa ×4 at 0.5000 0.0000 0.7500
Pa ×2 at 0.0000 0.0000 0.5000
Volume 99.6 Å³ per formula unit, formation energy 35 kJ/mol

MgPb4Cr4O16
Space group P1 (No. 1), 25 atoms in the conventional cell
Cell: a = 6.789 Å, b = 7.234 Å, c = 7.769 Å, α = 89.30 °, β = 84.92 °, γ = 89.91 °
Mg ×1 at 0.1491 0.1287 0.0030
Cr ×1 at 0.3731 0.3780 0.2819
Cr ×1 at 0.8620 0.1334 0.7780
Cr ×1 at 0.1112 0.8656 0.2633
Cr ×1 at 0.6279 0.6128 0.7271
Pb ×1 at 0.8689 0.3510 0.3304
Pb ×1 at 0.6286 0.8868 0.1383
Pb ×1 at 0.1220 0.6706 0.7104
Pb ×1 at 0.4373 0.1009 0.6222
O ×1 at 0.2704 0.3519 0.1001
O ×1 at 0.1941 0.8718 0.4607
O ×1 at 0.7218 0.6589 0.9087
O ×1 at 0.7966 0.1515 0.5719
O ×1 at 0.1980 0.3814 0.4467
O ×1 at 0.3011 0.9186 0.0971
O ×1 at 0.8181 0.5929 0.5767
O ×1 at 0.6439 0.0759 0.8937
O ×1 at 0.0505 0.9717 0.8044
O ×1 at 0.4916 0.4271 0.7423
O ×1 at 0.9661 0.0621 0.2107
O ×1 at 0.5080 0.5626 0.2789
O ×1 at 0.9655 0.3095 0.8729
O ×1 at 0.4756 0.7848 0.6782
O ×1 at 0.9871 0.6868 0.2113
O ×1 at 0.5238 0.1981 0.3190
Volume 380.0 Å³ per formula unit, formation energy −3971 kJ/mol